Crystal structures (calculated, ±0.05 eV per atom)

### CdH4P2O8
Space group R-3 (No. 148), 270 atoms in the conventional cell
Cell: a = 14.078 Å, c = 24.373 Å
Cd ×18 at 0.2220 0.2338 0.9998; neighbours 2 H at 1.79–1.88 Å, 2 O at 2.15 Å
P ×18 at 0.1079 0.4566 0.9138; neighbours 5 O at 1.48–1.74 Å
P ×18 at 0.1406 0.6774 0.9094; neighbours 4 O at 1.47–1.58 Å
H ×18 at 0.1568 0.5474 0.2756
H ×18 at 0.2309 0.4849 0.0397
H ×18 at 0.0293 0.7347 0.1726; neighbours 1 O at 0.98 Å
H ×18 at 0.5547 0.4359 0.2976; neighbours 2 Cd at 1.79–1.88 Å
O ×18 at 0.1036 0.3585 0.2252; neighbours 1 O at 1.45 Å, 1 P at 1.74 Å
O ×18 at 0.3759 0.4172 0.3755; neighbours 1 P at 1.48 Å, 1 Cd at 2.15 Å
O ×18 at 0.6437 0.9277 0.9359; neighbours 1 P at 1.47 Å, 1 Cd at 2.16 Å
O ×18 at 0.2043 0.2215 0.1810; neighbours 1 H at 0.98 Å, 1 P at 1.56 Å
O ×18 at 0.4309 0.5538 0.9378; neighbours 2 P at 1.58–1.60 Å
O ×18 at 0.2475 0.5129 0.9120; neighbours 2 P at 1.53–1.71 Å
O ×18 at 0.6683 0.7374 0.1687; neighbours 2 O at 1.45 Å
O ×18 at 0.2235 0.0068 0.1806; neighbours 1 O at 1.45 Å, 1 P at 1.64 Å
Volume 232.4 Å³ per formula unit, formation energy -16.92 eV per formula unit

### MgSmIn
Space group P-62m (No. 189), 9 atoms in the conventional cell
Cell: a = 7.593 Å, c = 4.661 Å
Sm ×3 at 0.0000 0.5712 0.5000; neighbours 5 In at 3.24 Å, 6 Mg at 3.41–3.66 Å, 6 Sm at 3.91–4.66 Å
Mg ×3 at 0.7574 0.7574 0.0000; neighbours 4 In at 2.94–2.97 Å, 2 Mg at 3.19 Å, 6 Sm at 3.41–3.66 Å
In ×2 at 0.6667 0.3333 0.0000; neighbours 3 Mg at 2.94 Å, 6 Sm at 3.24 Å
In ×1 at 0.0000 0.0000 0.5000; neighbours 6 Mg at 2.97 Å, 3 Sm at 3.26 Å
Volume 77.6 Å³ per formula unit, formation energy -1.50 eV per formula unit
Same arrangement of atoms: LuAgPb, LiLuGe, MgTbIn, ScCuGe

### PdF2
Space group P4_2/mnm (No. 136), 6 atoms in the conventional cell
Cell: a = 4.954 Å, c = 3.384 Å
Pd ×2 at 0.0000 0.0000 0.5000; neighbours 6 F at 2.15 Å
F ×4 at 0.8072 0.8072 0.0000; neighbours 3 Pd at 2.15 Å
Volume 41.5 Å³ per formula unit, formation energy -3.71 eV per formula unit
Same arrangement of atoms: CeSe2, CaCl2, ZrO2, SmCl2

### Mg3MoN4
Space group P31c (No. 159), 144 atoms in the conventional cell
Cell: a = 15.787 Å, c = 8.821 Å
Mg ×6 at 0.0938 0.2448 0.8798; neighbours 5 N at 2.12–2.53 Å
Mg ×2 at 0.3333 0.6667 0.0598; neighbours 3 N at 1.98 Å
Mg ×6 at 0.8533 0.0721 0.0587; neighbours 5 N at 2.07–2.47 Å
Mg ×6 at 0.2403 0.7895 0.2484; neighbours 4 N at 1.98–2.16 Å
Mg ×6 at 0.2114 0.7711 0.9486; neighbours 4 N at 2.03–2.11 Å
Mg ×2 at 0.0000 0.0000 0.1980; neighbours 3 N at 1.98 Å
Mg ×6 at 0.1146 0.5598 0.4696; neighbours 4 N at 2.06–2.14 Å
Mg ×2 at 0.3333 0.6667 0.6012; neighbours 3 N at 1.97 Å
Mg ×6 at 0.0281 0.3386 0.5743; neighbours 5 N at 2.06–2.54 Å
Mg ×6 at 0.1167 0.5267 0.7833; neighbours 4 N at 2.04–2.38 Å
Mg ×6 at 0.3402 0.3293 0.8423; neighbours 4 N at 2.12–2.19 Å
Mo ×6 at 0.2389 0.4429 0.6047; neighbours 4 N at 1.80–1.93 Å
Mo ×6 at 0.7752 0.8741 0.2456; neighbours 4 N at 1.81–1.91 Å
Mo ×6 at 0.1039 0.5658 0.1037; neighbours 4 N at 1.82–1.91 Å
N ×6 at 0.0796 0.7263 0.5580; neighbours 1 Mo at 1.80 Å, 2 Mg at 2.07–2.15 Å
N ×6 at 0.1972 0.1970 0.8144; neighbours 1 Mo at 1.91 Å, 4 Mg at 2.19–2.47 Å
N ×6 at 0.1739 0.4700 0.4549; neighbours 1 Mo at 1.85 Å, 3 Mg at 1.98–2.44 Å
N ×6 at 0.0552 0.2575 0.4133; neighbours 1 Mo at 1.81 Å, 3 Mg at 2.09–2.23 Å
N ×6 at 0.1238 0.6422 0.2739; neighbours 1 Mo at 1.85 Å, 3 Mg at 2.12 Å
N ×6 at 0.8805 0.8718 0.1623; neighbours 1 Mo at 1.84 Å, 3 Mg at 1.98–2.53 Å
N ×6 at 0.2030 0.6455 0.6526; neighbours 1 Mo at 1.87 Å, 3 Mg at 1.97–2.12 Å
N ×6 at 0.6740 0.8134 0.0989; neighbours 1 Mo at 1.90 Å, 4 Mg at 2.11–2.54 Å
N ×6 at 0.1414 0.3903 0.7626; neighbours 1 Mo at 1.93 Å, 4 Mg at 2.03–2.38 Å
N ×6 at 0.9926 0.4477 0.1210; neighbours 1 Mo at 1.82 Å, 3 Mg at 2.06–2.14 Å
N ×6 at 0.2086 0.5406 0.0671; neighbours 1 Mo at 1.91 Å, 3 Mg at 1.98–2.15 Å
N ×6 at 0.0937 0.6264 0.9322; neighbours 1 Mo at 1.84 Å, 3 Mg at 2.11–2.21 Å
Volume 105.8 Å³ per formula unit, formation energy -4.98 eV per formula unit
Same arrangement of atoms: Mg3WN4